Crystal structures (calculated, ±0.05 eV/atom)

NaZnP
Space group P4/nmm (No. 129), 6 atoms in the conventional cell, origin choice 2
Cell: a = 4.043 Å, c = 6.845 Å
Na ×2 at 0.7500 0.7500 0.6430; neighbours 5 P at 2.94–3.02 Å, 4 Zn at 3.17 Å, 8 Na at 3.46–4.04 Å
Zn ×2 at 0.7500 0.2500 0.0000; neighbours 4 P at 2.50 Å, 4 Zn at 2.86 Å, 4 Na at 3.17 Å
P ×2 at 0.2500 0.2500 0.7861; neighbours 4 Zn at 2.50 Å, 5 Na at 2.94–3.02 Å
Volume 55.9 Å³ per formula unit, formation energy -0.512 eV/atom

---

Na2ZnP2
Space group Pmm2 (No. 25), 5 atoms in the conventional cell
Cell: a = 3.060 Å, b = 4.243 Å, c = 7.426 Å
Na ×1 at 0.5000 0.0000 0.3733; neighbours 5 P at 2.88–2.91 Å, 2 Zn at 3.06 Å, 6 Na at 3.06–3.32 Å
Na ×1 at 0.0000 0.5000 0.6476; neighbours 5 P at 2.75–3.32 Å, 6 Na at 3.06–3.32 Å, 2 Zn at 3.47 Å
Zn ×1 at 0.0000 0.0000 0.0169; neighbours 4 P at 2.44–2.52 Å, 4 Na at 3.06–3.47 Å
P ×1 at 0.5000 0.0000 0.7617; neighbours 2 Zn at 2.44 Å, 5 Na at 2.75–2.88 Å
P ×1 at 0.0000 0.5000 0.2005; neighbours 2 Zn at 2.52 Å, 5 Na at 2.91–3.32 Å
Volume 96.4 Å³ per formula unit, formation energy -0.158 eV/atom